Crystal structures (calculated, machine-learned potential, ±0.05 eV/atom)

### Co2FeN2
Space group Cmc2_1 (No. 36), 20 atoms in the conventional cell
Cell: a = 9.266 Å, b = 5.056 Å, c = 4.785 Å
Fe ×4; neighbours 2 N at 1.77 Å, 2 Fe at 2.66 Å
Co ×8; neighbours 3 N at 1.80–1.82 Å, 2 Co at 2.57 Å
N ×8; neighbours 1 Fe at 1.77 Å, 3 Co at 1.80–1.82 Å
Volume 56.0 Å³ per formula unit, formation energy 0.337 eV/atom

### Co9Fe2N8
Space group C2/m (No. 12), 38 atoms in the conventional cell
Cell: a = 16.846 Å, b = 3.784 Å, c = 5.967 Å, β = 109.72 °
Fe ×4; neighbours 3 N at 1.78–1.82 Å, 3 Co at 2.55–2.58 Å
Co ×2; neighbours 2 N at 1.80 Å, 4 Co at 2.48 Å
Co ×4; neighbours 4 N at 1.91–1.96 Å, 4 Co at 2.48–2.58 Å
Co ×4; neighbours 4 N at 1.86–1.99 Å, 2 Co at 2.56 Å
Co ×4; neighbours 4 N at 1.92–2.01 Å, 2 Fe at 2.58 Å, 2 Co at 2.58 Å
Co ×4; neighbours 5 N at 1.94–2.06 Å, 1 Fe at 2.55 Å, 2 Co at 2.56 Å
N ×4; neighbours 1 Fe at 1.80 Å, 4 Co at 1.91–2.01 Å
N ×4; neighbours 1 Fe at 1.82 Å, 4 Co at 1.91–1.96 Å
N ×4; neighbours 1 Fe at 1.78 Å, 4 Co at 1.86–2.06 Å
N ×4; neighbours 6 Co at 1.80–1.99 Å
Volume 179.0 Å³ per formula unit, formation energy 0.315 eV/atom

### Co3FeN3
Space group P6_3/mmc (No. 194), 14 atoms in the conventional cell
Cell: a = 6.747 Å, c = 3.735 Å
Fe ×2; neighbours 3 N at 1.80 Å
Co ×6; neighbours 4 N at 1.90–1.94 Å, 4 Co at 2.55 Å
N ×6; neighbours 1 Fe at 1.80 Å, 4 Co at 1.90–1.94 Å
Volume 73.6 Å³ per formula unit, formation energy 0.273 eV/atom

### CoFe2N2
Space group I4/mmm (No. 139), 10 atoms in the conventional cell
Cell: a = 2.842 Å, c = 11.666 Å
Fe ×4; neighbours 5 N at 2.01–2.19 Å
Co ×2; neighbours 2 N at 1.87 Å
N ×4; neighbours 1 Co at 1.87 Å, 5 Fe at 2.01–2.19 Å
Volume 47.1 Å³ per formula unit, formation energy 0.103 eV/atom

---

Crystal structure (±1.2 kcal/mol per atom)

### CoFe2N2
Space group P-3m1 (No. 164), 5 atoms in the conventional cell
Cell: a = 2.808 Å, c = 6.616 Å
Fe ×2 at 0.6667 0.3333 0.1577; neighbours 3 N at 1.93 Å, 3 Fe at 2.64 Å
Co ×1 at 0.0000 0.0000 0.5000; neighbours 6 N at 2.02 Å
N ×2 at 0.6667 0.3333 0.6830; neighbours 3 Fe at 1.93 Å, 3 Co at 2.02 Å
Volume 45.2 Å³ per formula unit, formation energy 28 kcal/mol
Same arrangement of atoms: MnFe2N2